## RCo2Se2, R = K, Rb and Cs, space group I4/mmm (No. 139) (computed, machine-learned potential, ±0.7 kcal/mol per atom)

| compound | a (Å) | c (Å) | formation energy from the elements (kcal/mol) |
| --- | --- | --- | --- |
| KCo2Se2 | 3.825 | 13.991 | -70 |
| RbCo2Se2 | 3.857 | 14.410 | -71 |
| CsCo2Se2 | 3.900 | 14.891 | -74 |


## Z2CoSe2, Z = K, Rb and Cs, space group Ibam (No. 72)

compound: K2CoSe2, Rb2CoSe2, Cs2CoSe2
a (Å): 6.863, 7.092, 7.365
b (Å): 13.027, 13.539, 14.154
c (Å): 6.357, 6.460, 6.569
Z–Se distance (Å): 3.27, 3.44, 3.58
energy of formation (kcal/mol): -113, -114, -118


## Bond lengths by coordination number

bond	neighbours	average length, median (Å)	average length, middle 80% (Å)	crystals	example
Co–Se	4	2.41	2.30–2.47	38	ZnCoCu3Se4
Co–Se	6	2.45	2.41–2.56	41	CoFeSe2


## Coordination of Co by Se alone, 124 crystal sites

| neighbours | share |
| --- | --- |
| 4 | 36% |
| 6 | 63% |
| other | 1% |